SnBr2 with bromides of the alkali metals (calculated, ±0.06 eV)

element,reaction,energy per formula unit of product (eV)
K,KBr + 2 SnBr2 -> KSn2Br5,-0.15
Rb,RbBr + 2 SnBr2 -> RbSn2Br5,-0.29
Cs,CsBr + 2 SnBr2 -> CsSn2Br5,-0.34